Relaxed crystal structures (computed, machine-learned potential, ±0.05 eV/atom)

Fe6OF11
Space group Amm2 (No. 38), 36 atoms in the conventional cell
Cell: a = 3.203 Å, b = 19.994 Å, c = 6.603 Å
Fe ×2 at 0.5000 0.0000 0.0069
Fe ×2 at 0.0000 0.5000 0.9657
Fe ×4 at 0.5000 0.3343 0.0036
Fe ×4 at 0.0000 0.1669 0.0022
O ×2 at 0.5000 0.0000 0.3078
F ×4 at 0.5000 0.3336 0.7039
F ×2 at 0.5000 0.5000 0.1945
F ×4 at 0.0000 0.4014 0.0095
F ×4 at 0.0000 0.2669 0.0029
F ×4 at 0.0000 0.4320 0.4924
F ×4 at 0.5000 0.3312 0.3025
Volume 211.4 Å³ per formula unit, formation energy -2.392 eV/atom

Li2FeF4
Space group P2_1/c (No. 14), 14 atoms in the conventional cell
Cell: a = 5.789 Å, b = 5.187 Å, c = 5.269 Å, β = 113.77 °
Li ×4 at 0.3490 0.0366 0.1268
Fe ×2 at 0.0000 0.5000 0.0000
F ×4 at 0.1292 0.6578 0.7336
F ×4 at 0.3473 0.1386 0.7730
Volume 72.4 Å³ per formula unit, formation energy -2.863 eV/atom

Ca2H2B5ClO10
Space group P1 (No. 1), 60 atoms in the conventional cell
Cell: a = 6.269 Å, b = 6.452 Å, c = 17.437 Å, α = 84.01 °, β = 79.73 °, γ = 61.05 °
Ca ×1 at 0.0031 0.9964 0.9985
Ca ×1 at 0.2811 0.5653 0.1844
Ca ×1 at 0.3319 0.0012 0.3321
Ca ×1 at 0.1832 0.4319 0.5158
Ca ×1 at 0.6764 0.9792 0.6654
Ca ×1 at 0.9709 0.5280 0.8465
B ×1 at 0.4351 0.0030 0.0403
B ×1 at 0.6540 0.8939 0.1499
B ×1 at 0.2054 0.1169 0.1741
B ×1 at 0.8544 0.0430 0.2241
B ×1 at 0.7979 0.4494 0.1815
B ×1 at 0.7649 0.0100 0.3738
B ×1 at 0.8810 0.1091 0.4831
B ×1 at 0.6562 0.8842 0.5073
B ×1 at 0.2360 0.9490 0.5572
B ×1 at 0.5833 0.5499 0.5130
B ×1 at 0.1227 0.9619 0.7069
B ×1 at 0.3403 0.8536 0.8173
B ×1 at 0.8925 0.0761 0.8396
B ×1 at 0.5392 0.0070 0.8903
B ×1 at 0.4866 0.4090 0.8448
H ×1 at 0.9513 0.4765 0.0188
H ×1 at 0.6956 0.5192 0.0020
H ×1 at 0.7883 0.5633 0.3466
H ×1 at 0.6069 0.4619 0.3536
H ×1 at 0.6929 0.4193 0.6799
H ×1 at 0.4121 0.5185 0.6819
Cl ×1 at 0.3216 0.5285 0.0250
Cl ×1 at 0.1847 0.4814 0.3507
Cl ×1 at 0.0109 0.4959 0.6816
O ×1 at 0.2268 0.0490 0.0936
O ×1 at 0.4040 0.9913 0.9664
O ×1 at 0.6527 0.9514 0.0640
O ×1 at 0.6315 0.6718 0.1622
O ×1 at 0.8745 0.8748 0.1699
O ×1 at 0.4342 0.0771 0.1937
O ×1 at 0.0410 0.3762 0.1810
O ×1 at 0.1063 0.9883 0.2303
O ×1 at 0.7086 0.2911 0.1964
O ×1 at 0.7276 0.0113 0.2998
O ×1 at 0.6002 0.9686 0.4279
O ×1 at 0.9313 0.0619 0.3968
O ×1 at 0.8476 0.9202 0.5268
O ×1 at 0.0842 0.1254 0.5030
O ×1 at 0.6378 0.3285 0.4953
O ×1 at 0.4335 0.0025 0.5641
O ×1 at 0.7534 0.6234 0.5122
O ×1 at 0.0833 0.9686 0.6328
O ×1 at 0.3369 0.7050 0.5286
O ×1 at 0.9194 0.9957 0.7607
O ×1 at 0.3413 0.9086 0.7303
O ×1 at 0.3155 0.6342 0.8304
O ×1 at 0.5606 0.8328 0.8381
O ×1 at 0.1202 0.0399 0.8593
O ×1 at 0.7303 0.3367 0.8427
O ×1 at 0.7897 0.9547 0.8974
O ×1 at 0.3977 0.2507 0.8585
O ×1 at 0.8729 0.4303 0.9857
O ×1 at 0.6276 0.5981 0.3358
O ×1 at 0.5694 0.3811 0.6692
Volume 202.4 Å³ per formula unit, formation energy -2.696 eV/atom

DyHoAl4
Space group F-43m (No. 216), 24 atoms in the conventional cell
Cell: a = 7.799 Å
Dy ×4 at 0.5000 0.5000 0.5000
Ho ×4 at 0.7500 0.7500 0.7500
Al ×16 at 0.3750 0.6250 0.8750
Volume 118.6 Å³ per formula unit, formation energy -0.578 eV/atom

Mg2Sb
Space group Immm (No. 71), 12 atoms in the conventional cell
Cell: a = 4.083 Å, b = 5.817 Å, c = 12.270 Å
Mg ×4 at 0.0000 0.7510 0.0000
Mg ×4 at 0.0000 0.0000 0.6853
Sb ×4 at 0.0000 0.5000 0.6476
Volume 72.9 Å³ per formula unit, formation energy -0.273 eV/atom

MgTi6N4O6
Space group Cm (No. 8), 34 atoms in the conventional cell
Cell: a = 10.154 Å, b = 3.732 Å, c = 10.035 Å, β = 93.00 °
Mg ×2 at 0.9965 0.5000 0.7234
Ti ×2 at 0.8662 0.0000 0.0610
Ti ×2 at 0.8856 0.0000 0.4493
Ti ×2 at 0.7878 0.0000 0.7710
Ti ×2 at 0.6960 0.5000 0.2465
Ti ×2 at 0.6176 0.5000 0.9664
Ti ×2 at 0.6550 0.5000 0.5484
N ×2 at 0.9715 0.0000 0.6207
N ×2 at 0.8128 0.5000 0.4385
N ×2 at 0.6509 0.0000 0.8954
N ×2 at 0.5399 0.5000 0.1371
O ×2 at 0.9413 0.0000 0.8800
O ×2 at 0.8051 0.5000 0.0620
O ×2 at 0.7896 0.5000 0.7328
O ×2 at 0.7607 0.0000 0.2431
O ×2 at 0.6741 0.0000 0.5956
O ×2 at 0.5566 0.5000 0.3850
Volume 189.9 Å³ per formula unit, formation energy -2.336 eV/atom

---

Relaxed crystal structure (±0.03 eV per atom)

MgFe4O4F4
Space group P1 (No. 1), 13 atoms in the conventional cell
Cell: a = 5.610 Å, b = 5.650 Å, c = 5.772 Å, α = 61.62 °, β = 86.31 °, γ = 85.82 °
Mg ×1 at 0.0006 0.2531 0.5011; neighbours 4 F at 1.95–1.99 Å, 2 O at 2.06–2.08 Å
Fe ×1 at 0.0983 0.9842 0.0785; neighbours 3 O at 1.83–1.94 Å, 2 F at 2.05–2.08 Å
Fe ×1 at 0.8907 0.5366 0.9177; neighbours 3 O at 1.87–2.12 Å, 2 F at 2.12–2.15 Å
Fe ×1 at 0.5726 0.0100 0.4169; neighbours 3 O at 1.85–1.91 Å, 2 F at 1.99–2.16 Å
Fe ×1 at 0.4152 0.5000 0.5844; neighbours 3 O at 1.93–2.03 Å, 2 F at 2.05–2.21 Å
O ×1 at 0.8706 0.1422 0.2383; neighbours 3 Fe at 1.91–2.12 Å, 1 Mg at 2.08 Å
O ×1 at 0.6212 0.6797 0.7107; neighbours 3 Fe at 1.85–1.97 Å
O ×1 at 0.3724 0.8671 0.2638; neighbours 3 Fe at 1.83–2.03 Å
O ×1 at 0.1273 0.3373 0.7794; neighbours 3 Fe at 1.93–2.04 Å, 1 Mg at 2.06 Å
F ×1 at 0.9241 0.6316 0.2332; neighbours 1 Mg at 1.99 Å, 2 Fe at 2.05–2.15 Å
F ×1 at 0.6722 0.2016 0.6411; neighbours 1 Mg at 1.95 Å, 2 Fe at 2.05–2.16 Å
F ×1 at 0.3278 0.3082 0.3458; neighbours 1 Mg at 1.97 Å, 2 Fe at 1.99–2.21 Å
F ×1 at 0.0931 0.8832 0.7770; neighbours 1 Mg at 1.99 Å, 2 Fe at 2.08–2.12 Å
Volume 160.4 Å³ per formula unit, formation energy -28.66 eV per formula unit

---

Relaxed crystal structure (±3 kJ/mol per atom)

### LiFe2OF5
Space group Pc (No. 7), 36 atoms in the conventional cell
Cell: a = 4.562 Å, b = 4.987 Å, c = 17.258 Å, β = 104.71 °
Li ×2 at 0.6116 0.0113 0.6167; neighbours 5 F at 2.00–2.06 Å, 1 O at 2.11 Å
Li ×2 at 0.3862 0.5155 0.3870; neighbours 5 F at 1.98–2.10 Å, 1 O at 2.02 Å
Fe ×2 at 0.6912 0.5331 0.7190; neighbours 1 O at 1.79 Å, 5 F at 1.93–2.09 Å
Fe ×2 at 0.9667 0.0015 0.9387; neighbours 1 O at 1.76 Å, 5 F at 1.93–2.18 Å
Fe ×2 at 0.2759 0.9992 0.2818; neighbours 2 O at 1.86–1.89 Å, 4 F at 1.99–2.10 Å
Fe ×2 at 0.0474 0.4951 0.0517; neighbours 6 F at 1.91–1.97 Å
O ×2 at 0.4676 0.8318 0.7117; neighbours 2 Fe at 1.79–1.86 Å, 1 Li at 2.11 Å
O ×2 at 0.1445 0.8587 0.3688; neighbours 2 Fe at 1.76–1.89 Å, 1 Li at 2.02 Å
F ×2 at 0.0576 0.3390 0.2928; neighbours 2 Fe at 1.93–2.00 Å, 1 Li at 2.10 Å
F ×2 at 0.3893 0.3500 0.6267; neighbours 2 Fe at 1.92–2.04 Å, 1 Li at 2.00 Å
F ×2 at 0.7433 0.3212 0.9645; neighbours 2 Fe at 1.97–2.00 Å, 1 Li at 2.00 Å
F ×2 at 0.8186 0.8197 0.0373; neighbours 2 Fe at 1.91–2.18 Å, 1 Li at 2.03 Å
F ×2 at 0.2608 0.8311 0.5382; neighbours 2 Fe at 1.94–2.07 Å, 1 Li at 2.03 Å
F ×2 at 0.1959 0.3410 0.4648; neighbours 2 Fe at 1.97–1.99 Å, 1 Li at 1.98 Å
F ×2 at 0.8575 0.3359 0.1267; neighbours 2 Fe at 1.91–2.04 Å, 1 Li at 2.05 Å
F ×2 at 0.6124 0.8251 0.8743; neighbours 2 Fe at 1.93–2.10 Å, 1 Li at 2.03 Å
F ×2 at 0.5343 0.3273 0.7939; neighbours 2 Fe at 1.93–1.99 Å, 1 Li at 2.05 Å
F ×2 at 0.9391 0.8084 0.2055; neighbours 2 Fe at 1.99–2.09 Å, 1 Li at 2.06 Å
Volume 94.9 Å³ per formula unit, formation energy -2185 kJ/mol

---

Crystal structures of LiMnFeF6 (±1.4 kcal/mol)

A) P321, 101.8 Å³ per formula unit, relative energy 2.0 kcal/mol; a = 8.665 Å, c = 4.699 Å
   Li (0.705, 0.000, 0.000): 6 F at 1.96–2.14 Å
   Mn (0.637, 0.637, 0.500): 6 F at 2.07–2.15 Å
   Fe (0.667, 0.333, 0.999): 6 F at 1.93 Å
   Fe (0.000, 0.000, 0.500): 6 F at 1.93 Å
   F (0.885, 0.786, 0.727): 1 Fe at 1.93 Å, 1 Li at 1.96 Å, 1 Mn at 2.15 Å
   F (0.542, 0.420, 0.769): 1 Fe at 1.93 Å, 1 Mn at 2.07 Å, 1 Li at 2.14 Å
   F (0.221, 0.453, 0.775): 1 Fe at 1.93 Å, 1 Li at 2.06 Å, 1 Mn at 2.11 Å
B) P321, 99.2 Å³ per formula unit, relative energy 0.0 kcal/mol; a = 8.622 Å, c = 4.621 Å
   Li (0.667, 0.333, 0.495): 6 F at 1.98–2.00 Å
   Li (0.000, 0.000, 0.000): 6 F at 1.99 Å
   Mn (0.000, 0.354, 0.000): 6 F at 2.08–2.15 Å
   Fe (0.312, 0.312, 0.500): 6 F at 1.92–1.96 Å
   F (0.891, 0.467, 0.270): 1 Fe at 1.96 Å, 1 Li at 1.98 Å, 1 Mn at 2.08 Å
   F (0.783, 0.561, 0.724): 1 Fe at 1.93 Å, 1 Li at 2.00 Å, 1 Mn at 2.10 Å
   F (0.888, 0.109, 0.242): 1 Fe at 1.92 Å, 1 Li at 1.99 Å, 1 Mn at 2.15 Å